Polymorphs of UN2O11 (computed, ±2 kcal/mol)

1) P2_1/c, 209.8 Å³ per formula unit, energy above the lowest 4.4 kcal/mol; a = 6.355 Å, b = 9.506 Å, c = 13.906 Å, β = 92.7 °
   U: 8 O at 1.78–2.59 Å
   N: 3 O at 1.19–1.30 Å
   O: 0 to 1 U at 1.78–2.59 Å, 0 to 1 N at 1.19–1.30 Å, 0 to 1 O at 1.20 Å
2) P1, 208.6 Å³ per formula unit, energy above the lowest 0.0 kcal/mol; a = 6.808 Å, b = 6.879 Å, c = 10.289 Å, α = 78.5 °, β = 87.1 °, γ = 62.2 °
   U: 7 to 8 O at 1.75–2.81 Å
   N: 3 O at 1.20–1.29 Å
   O: 0 to 1 U at 1.75–2.81 Å, 0 to 1 O at 1.20 Å, 0 to 1 N at 1.20–1.29 Å

---

Crystal structures (±0.9 kcal/mol per atom)

### Na11U5O16
Space group P4_232 (No. 208), 64 atoms in the conventional cell
Cell: a = 9.621 Å
Na ×4 at 0.7500 0.7500 0.7500; neighbours 6 O at 2.59 Å
Na ×6 at 0.2500 0.0000 0.5000; neighbours 6 O at 2.41–2.42 Å
Na ×12 at 0.2334 0.0000 0.0000; neighbours 6 O at 2.25–2.63 Å
U ×4 at 0.2500 0.2500 0.2500; neighbours 6 O at 2.24 Å
U ×6 at 0.2500 0.5000 0.0000; neighbours 6 O at 2.20–2.41 Å
O ×2 at 0.0000 0.0000 0.0000; neighbours 6 Na at 2.25 Å
O ×6 at 0.0000 0.5000 0.5000; neighbours 4 Na at 2.41–2.56 Å, 2 U at 2.41 Å
O ×24 at 0.7503 0.2720 0.9818; neighbours 2 U at 2.20–2.24 Å, 4 Na at 2.42–2.63 Å
Volume 445.2 Å³ per formula unit, formation energy −1956 kcal/mol

---

### NaU3O8
Space group P-62m (No. 189), 12 atoms in the conventional cell
Cell: a = 6.852 Å, c = 4.196 Å
Na ×1 at 0.0000 0.0000 0.5000; neighbours 9 O at 2.38–2.68 Å
U ×3 at 0.0000 0.3626 0.0000; neighbours 7 O at 2.10–2.70 Å
O ×3 at 0.6528 0.6528 0.5000; neighbours 2 U at 2.10 Å, 1 Na at 2.38 Å
O ×3 at 0.0000 0.7567 0.0000; neighbours 3 U at 2.19–2.70 Å, 2 Na at 2.68 Å
O ×2 at 0.6667 0.3333 0.0000; neighbours 3 U at 2.19 Å
Volume 170.6 Å³ per formula unit, formation energy −920 kcal/mol

---

### Na2UO3
Space group C2/m (No. 12), 12 atoms in the conventional cell
Cell: a = 10.804 Å, b = 4.606 Å, c = 3.570 Å, β = 91.72 °
Na ×4 at 0.6580 0.5000 0.5151; neighbours 5 O at 2.30–2.47 Å
U ×2 at 0.5000 0.0000 0.0000; neighbours 6 O at 2.26–2.30 Å
O ×4 at 0.8708 0.5000 0.4878; neighbours 2 U at 2.26 Å, 3 Na at 2.30–2.32 Å
O ×2 at 0.5000 0.5000 0.0000; neighbours 2 U at 2.30 Å, 4 Na at 2.47 Å
Volume 88.8 Å³ per formula unit, formation energy −375 kcal/mol

---

### Na5U5O18
Space group P-1 (No. 2), 56 atoms in the conventional cell
Cell: a = 6.844 Å, b = 11.489 Å, c = 11.494 Å, α = 117.08 °, β = 96.19 °, γ = 95.31 °
Na ×2 at 0.7492 0.4493 0.5526; neighbours 8 O at 2.51–2.73 Å
Na ×2 at 0.2492 0.9414 0.0576; neighbours 8 O at 2.37–2.87 Å
Na ×2 at 0.7437 0.8509 0.1386; neighbours 8 O at 2.31–2.84 Å
Na ×2 at 0.2557 0.7444 0.2423; neighbours 8 O at 2.42–2.88 Å
Na ×2 at 0.2492 0.3585 0.6440; neighbours 6 O at 2.36–2.70 Å
U ×2 at 0.9700 0.6011 0.9068; neighbours 7 O at 1.85–2.45 Å
U ×2 at 0.5290 0.0939 0.3988; neighbours 7 O at 1.84–2.49 Å
U ×1 at 0.5000 0.5000 0.0000; neighbours 6 O at 1.86–2.19 Å
U ×1 at 0.0000 0.0000 0.5000; neighbours 6 O at 1.87–2.15 Å
U ×2 at 0.5091 0.7070 0.7924; neighbours 7 O at 1.85–2.75 Å
U ×2 at 0.9892 0.2095 0.2914; neighbours 7 O at 1.84–2.63 Å
O ×2 at 0.8260 0.6786 0.7784; neighbours 3 U at 2.18–2.24 Å, 1 Na at 2.68 Å
O ×2 at 0.6713 0.2181 0.3206; neighbours 3 U at 2.19–2.24 Å, 1 Na at 2.73 Å
O ×2 at 0.9334 0.4422 0.7520; neighbours 1 U at 1.85 Å, 3 Na at 2.43–2.65 Å
O ×2 at 0.5706 0.2472 0.5584; neighbours 1 U at 1.84 Å, 3 Na at 2.42–2.70 Å
O ×2 at 0.4480 0.5409 0.6431; neighbours 1 U at 1.86 Å, 3 Na at 2.40–2.55 Å
O ×2 at 0.0471 0.3574 0.4577; neighbours 1 U at 1.86 Å, 3 Na at 2.41–2.57 Å
O ×2 at 0.0221 0.7608 0.0638; neighbours 1 U at 1.86 Å, 3 Na at 2.31–2.55 Å
O ×2 at 0.4774 0.9359 0.2405; neighbours 1 U at 1.86 Å, 3 Na at 2.32–2.56 Å
O ×2 at 0.2076 0.6866 0.8375; neighbours 3 U at 2.20–2.63 Å, 1 Na at 2.83 Å
O ×2 at 0.2889 0.1608 0.3183; neighbours 3 U at 2.17–2.75 Å, 1 Na at 2.87 Å
O ×2 at 0.6220 0.6272 0.9253; neighbours 3 U at 2.15–2.45 Å, 1 Na at 2.60 Å
O ×2 at 0.8839 0.0747 0.3769; neighbours 3 U at 2.09–2.49 Å, 1 Na at 2.76 Å
O ×2 at 0.5711 0.8709 0.9412; neighbours 1 U at 1.85 Å, 3 Na at 2.37–2.70 Å
O ×2 at 0.9305 0.0584 0.1300; neighbours 1 U at 1.84 Å, 3 Na at 2.37–2.68 Å
O ×2 at 0.5675 0.6423 0.1706; neighbours 1 U at 1.86 Å, 3 Na at 2.36–2.77 Å
O ×2 at 0.9398 0.8296 0.3568; neighbours 1 U at 1.87 Å, 3 Na at 2.41–2.84 Å
O ×2 at 0.8102 0.4677 0.9941; neighbours 3 U at 2.19–2.42 Å, 1 Na at 2.65 Å
O ×2 at 0.6933 0.0002 0.5269; neighbours 3 U at 2.15–2.43 Å, 1 Na at 2.88 Å
Volume 394.9 Å³ per formula unit, formation energy −1917 kcal/mol

---

Polymorphs of Na2U2O7 (±7 kJ/mol)

a) Pm, 159.7 Å³ per formula unit, relative energy 74.6 kJ/mol; a = 6.313 Å, b = 3.956 Å, c = 6.849 Å, β = 111.0 °
   Na: 7 to 8 O at 2.41–2.73 Å
   U: 6 to 7 O at 1.84–2.46 Å
   O: 1 to 3 U at 1.84–2.46 Å, 1 to 3 Na at 2.41–2.73 Å

b) C2/m, 158.4 Å³ per formula unit, relative energy 0.0 kJ/mol; a = 12.770 Å, b = 7.768 Å, c = 6.870 Å, β = 111.6 °
   Na: 6 to 8 O at 2.32–2.93 Å
   U: 6 to 7 O at 1.83–2.52 Å
   O: 1 to 3 U at 1.83–2.52 Å, 1 to 3 Na at 2.32–2.93 Å

c) P2_1/m, 158.8 Å³ per formula unit, relative energy 5.0 kJ/mol; a = 6.369 Å, b = 7.798 Å, c = 6.861 Å, β = 111.3 °
   Na: 7 to 8 O at 2.42–2.88 Å
   U: 6 to 7 O at 1.83–2.52 Å
   O: 1 to 3 U at 1.83–2.52 Å, 1 to 3 Na at 2.42–2.88 Å